JPtGe2 in Immm (No. 71): J = Ce, Pr, Dy and Tm (computed, from a machine-learned potential, ±0.05 eV/atom)

compound  a (Å)  b (Å)  c (Å)   J–Ge distance (Å)  formation energy (eV/atom)
CePtGe2   4.402  8.739  16.478  3.04               -0.990
PrPtGe2   4.389  8.745  16.407  3.03               -0.989
DyPtGe2   4.280  8.645  16.264  2.97               -0.939
TmPtGe2   4.238  8.616  16.253  2.95               -0.894

* * *

MPtIn in P-62m (No. 189): M = La, Ce, Nd, Gd, Tb, Ho and Yb (±1.2 kcal/mol per atom)

compound,a (Å),c (Å),volume per formula unit (Å³),formation energy (kcal/mol)
LaPtIn,7.684,4.091,69.7,-70
CePtIn,7.602,4.012,66.9,-73
NdPtIn,7.603,3.979,66.4,-73
GdPtIn,7.570,3.883,64.2,-74
TbPtIn,7.557,3.847,63.4,-75
HoPtIn,7.554,3.785,62.3,-76
YbPtIn,7.457,3.929,63.1,-62

* * *

TPtSn in P-62m (No. 189): T = La, Ce, Sm, Ho, Er and Lu (±0.05 eV per atom)

compound,a (Å),c (Å),T–Pt distance (Å),energy of formation (eV per formula unit)
LaPtSn,7.602,4.165,3.10,-3.36
CePtSn,7.526,4.122,3.07,-3.44
SmPtSn,7.465,4.038,3.03,-3.52
HoPtSn,7.409,3.942,2.99,-3.59
ErPtSn,7.399,3.925,2.98,-3.59
LuPtSn,7.371,3.873,2.96,-3.48

* * *

QPu3 in P6_3/mmc (No. 194): Q = Ho, Er, Tm and Yb (±0.07 eV/atom)

| compound | a (Å) | c (Å) | Q–Pu distance (Å) | formation energy from the elements (eV/atom) |
| --- | --- | --- | --- | --- |
| HoPu3 | 6.824 | 5.516 | 3.41 | 0.035 |
| ErPu3 | 6.820 | 5.517 | 3.40 | 0.028 |
| TmPu3 | 6.803 | 5.495 | 3.39 | 0.022 |
| YbPu3 | 6.866 | 5.559 | 3.43 | 0.097 |

* * *

ERh in Cmcm (No. 63): E = La, Ce, Pr and Nd (±1.2 kcal/mol per atom)

- LaRh: a 3.961 Å, b 11.151 Å, c 4.224 Å, E–Rh distance 2.95 Å, formation energy -29 kcal/mol
- CeRh: a 3.824 Å, b 11.028 Å, c 4.151 Å, E–Rh distance 2.86 Å, formation energy -35 kcal/mol
- PrRh: a 3.865 Å, b 10.985 Å, c 4.179 Å, E–Rh distance 2.90 Å, formation energy -32 kcal/mol
- NdRh: a 3.846 Å, b 10.907 Å, c 4.175 Å, E–Rh distance 2.89 Å, formation energy -32 kcal/mol

* * *

ZRh2P2 in P4/nmm (No. 129): Z = La, Ce, Pr and Nd (±5 kJ/mol per atom)

| compound | a (Å) | c (Å) | Z–P distance (Å) | formation energy (kJ/mol) |
| --- | --- | --- | --- | --- |
| LaRh2P2 | 4.164 | 9.582 | 3.12 | -569 |
| CeRh2P2 | 4.135 | 9.512 | 3.10 | -582 |
| PrRh2P2 | 4.128 | 9.516 | 3.09 | -567 |
| NdRh2P2 | 4.119 | 9.497 | 3.08 | -565 |